Li6Mn3VP6O24 polymorphs (calculated, ±6 kcal/mol)

A) P2_1, 441.4 Å³ per formula unit, relative energy 7.4 kcal/mol
   Li: 4 O at 1.87–2.10 Å
   Mn: 6 O at 1.83–2.41 Å
   V: 6 O at 1.73–2.05 Å
   P: 4 O at 1.48–1.60 Å
   O: 1 P at 1.48–1.60 Å, 0 to 2 Li at 1.87–2.10 Å, 0 to 1 Mn at 1.83–2.41 Å, 0 to 1 V at 1.73–2.05 Å

B) P1, 434.0 Å³ per formula unit, relative energy 0.0 kcal/mol
   Li: 4 O at 1.88–2.13 Å
   Mn: 6 O at 1.84–2.54 Å
   V: 6 O at 1.90–2.16 Å
   P: 4 O at 1.49–1.56 Å
   O: 1 P at 1.49–1.56 Å, 0 to 1 Mn at 1.84–2.54 Å, 0 to 2 Li at 1.88–2.13 Å, 0 to 1 V at 1.90–2.16 Å

C) P1, 433.3 Å³ per formula unit, relative energy 0.8 kcal/mol
   Li: 4 O at 1.89–2.12 Å
   Mn: 6 O at 1.85–2.49 Å
   V: 6 O at 1.89–2.18 Å
   P: 4 O at 1.50–1.56 Å
   O: 1 P at 1.50–1.56 Å, 0 to 2 Li at 1.89–2.12 Å, 0 to 1 Mn at 1.85–2.49 Å, 0 to 1 V at 1.89–2.18 Å

D) P1, 438.5 Å³ per formula unit, relative energy 25.3 kcal/mol
   Li: 4 to 5 O at 1.88–2.48 Å
   Mn: 6 O at 1.84–2.31 Å
   V: 6 O at 1.90–2.06 Å
   P: 4 O at 1.50–1.57 Å
   O: 1 P at 1.50–1.57 Å, 0 to 2 Li at 1.88–2.48 Å, 0 to 1 Mn at 1.84–2.31 Å, 0 to 1 V at 1.90–2.06 Å